## Crystal structures of BaLa2Ti3O10 (calculated, ±2 kcal/mol)

a) Cmcm, 209.9 Å³ per formula unit, energy above the lowest 0.0 kcal/mol; a = 3.907 Å, b = 28.060 Å, c = 7.659 Å
   Ba: 9 O at 2.66–3.54 Å
   La: 12 O at 2.44–3.25 Å
   Ti: 6 O at 1.74–2.28 Å
   O: 1 to 2 Ti at 1.74–2.28 Å, 0 to 4 La at 2.44–3.25 Å, 0 to 3 Ba at 2.66–3.54 Å
b) Ama2, 200.2 Å³ per formula unit, energy above the lowest 17.5 kcal/mol; a = 7.635 Å, b = 26.491 Å, c = 3.960 Å
   Ba: 12 O at 2.58–2.99 Å
   La: 11 to 12 O at 2.50–3.33 Å
   Ti: 6 O at 1.81–2.17 Å
   O: 1 to 2 Ti at 1.81–2.17 Å, 2 to 3 La at 2.50–3.33 Å, 0 to 2 Ba at 2.58–2.99 Å

## Crystal structures of LiLa3Ti4O12 (±7 meV/atom)

1) I4/mmm, 235.2 Å³ per formula unit, relative energy 38 meV/atom
   La: 12 O at 2.69–2.77 Å
   Ti: 6 O at 1.92–1.97 Å
   O: 2 Ti at 1.92–1.97 Å, 2 to 4 La at 2.69–2.77 Å

2) Cm, 234.2 Å³ per formula unit, relative energy 0 meV/atom
   Li: 4 O at 2.13–2.28 Å
   La: 12 O at 2.42–3.32 Å
   Ti: 6 O at 1.92–2.06 Å
   O: 2 Ti at 1.92–2.06 Å, 0 to 1 Li at 2.13–2.28 Å, 2 to 4 La at 2.42–3.32 Å

## Relaxed crystal structures (±5 kJ/mol per atom)

### LaTi2O6
Space group P-1 (No. 2), 9 atoms in the conventional cell
Cell: a = 3.737 Å, b = 3.863 Å, c = 8.014 Å, α = 89.61 °, β = 87.95 °, γ = 89.76 °
La ×1 at 0.0000 0.0000 0.5000; neighbours 12 O at 2.51–2.74 Å
Ti ×2 at 0.4808 0.4773 0.2244; neighbours 6 O at 1.80–2.21 Å
O ×2 at 0.9648 0.5051 0.2961; neighbours 2 Ti at 1.92–1.99 Å, 2 La at 2.53 Å
O ×2 at 0.4738 0.0059 0.2706; neighbours 2 Ti at 1.86–2.08 Å, 2 La at 2.51–2.74 Å
O ×1 at 0.5000 0.5000 0.5000; neighbours 2 Ti at 2.21 Å, 4 La at 2.68 Å
O ×1 at 0.5000 0.5000 0.0000; neighbours 2 Ti at 1.80 Å
Volume 115.6 Å³ per formula unit, formation energy -2727 kJ/mol

### MgSn2
Space group Immm (No. 71), 6 atoms in the conventional cell
Cell: a = 3.433 Å, b = 4.205 Å, c = 10.078 Å
Mg ×2 at 0.5000 0.0000 0.5000; neighbours 10 Sn at 3.17–3.40 Å, 2 Mg at 3.43 Å
Sn ×4 at 0.5000 0.0000 0.8377; neighbours 5 Mg at 3.17–3.40 Å, 7 Sn at 3.24–3.43 Å
Volume 72.7 Å³ per formula unit, formation energy -11 kJ/mol

### Fe4O7F
Space group P2_1/m (No. 11), 24 atoms in the conventional cell
Cell: a = 4.541 Å, b = 5.749 Å, c = 9.076 Å, β = 91.01 °
Fe ×4 at 0.5224 0.9935 0.7409; neighbours 5 O at 1.90–2.00 Å, 1 F at 2.00 Å
Fe ×2 at 0.9973 0.2500 0.5022; neighbours 6 O at 1.85–1.88 Å
Fe ×2 at 0.9710 0.2500 0.0141; neighbours 5 O at 1.87–1.90 Å, 1 F at 2.20 Å
O ×2 at 0.2801 0.2500 0.3582; neighbours 3 Fe at 1.85–1.90 Å
O ×2 at 0.2945 0.7500 0.3545; neighbours 3 Fe at 1.87–1.91 Å
O ×2 at 0.3219 0.7500 0.8384; neighbours 3 Fe at 1.90 Å
O ×4 at 0.1891 0.0019 0.5935; neighbours 3 Fe at 1.86–2.00 Å
O ×4 at 0.1846 0.9982 0.0953; neighbours 3 Fe at 1.87–1.98 Å
F ×2 at 0.3136 0.2500 0.8459; neighbours 3 Fe at 2.00–2.20 Å
Volume 118.4 Å³ per formula unit, formation energy -1682 kJ/mol

### LiMg14WO16
Space group P4/mmm (No. 123), 32 atoms in the conventional cell
Cell: a = 8.433 Å, c = 4.189 Å
Li ×1 at 0.0000 0.0000 0.0000; neighbours 6 O at 2.09–2.18 Å
Mg ×2 at 0.0000 0.5000 0.0000; neighbours 6 O at 2.04–2.10 Å
Mg ×4 at 0.0000 0.2420 0.5000; neighbours 6 O at 2.04–2.18 Å
Mg ×4 at 0.5000 0.2403 0.5000; neighbours 6 O at 2.03–2.19 Å
Mg ×4 at 0.2408 0.2408 0.0000; neighbours 6 O at 2.04–2.19 Å
W ×1 at 0.5000 0.5000 0.0000; neighbours 6 O at 2.09–2.12 Å
O ×4 at 0.2585 0.0000 0.0000; neighbours 5 Mg at 2.04–2.10 Å, 1 Li at 2.18 Å
O ×4 at 0.2492 0.5000 0.0000; neighbours 5 Mg at 2.10–2.19 Å, 1 W at 2.12 Å
O ×4 at 0.2522 0.2522 0.5000; neighbours 6 Mg at 2.09–2.13 Å
O ×1 at 0.0000 0.0000 0.5000; neighbours 4 Mg at 2.04 Å, 2 Li at 2.09 Å
O ×2 at 0.0000 0.5000 0.5000; neighbours 6 Mg at 2.03–2.18 Å
O ×1 at 0.5000 0.5000 0.5000; neighbours 2 W at 2.09 Å, 4 Mg at 2.19 Å
Volume 297.9 Å³ per formula unit, formation energy -8960 kJ/mol
Same arrangement of atoms: NaMg14YO16, RbMg14BiO16, Mg14CrHfO16, SrMg14VO16

### Pr3Dy
Space group I4/mmm (No. 139), 8 atoms in the conventional cell
Cell: a = 5.078 Å, c = 10.155 Å
Pr ×4 at 0.5000 0.0000 0.7500; neighbours 4 Dy at 3.59 Å, 8 Pr at 3.59 Å
Pr ×2 at 0.0000 0.0000 0.5000; neighbours 8 Pr at 3.59 Å, 4 Dy at 3.59 Å
Dy ×2 at 0.0000 0.0000 0.0000; neighbours 12 Pr at 3.59 Å
Volume 130.9 Å³ per formula unit, formation energy 8 kJ/mol
Same arrangement of atoms: Rb3Pm, CuTl3, Rb3Nd, OsAu3

### RbCoBr3
Space group P6_3/mmc (No. 194), 10 atoms in the conventional cell
Cell: a = 7.309 Å, c = 6.234 Å
Rb ×2 at 0.6667 0.3333 0.2500; neighbours 12 Br at 3.65–3.79 Å
Co ×2 at 0.0000 0.0000 0.5000; neighbours 6 Br at 2.58 Å
Br ×6 at 0.3257 0.1629 0.7500; neighbours 2 Co at 2.58 Å, 4 Rb at 3.65–3.79 Å
Volume 144.2 Å³ per formula unit, formation energy -604 kJ/mol
Same arrangement of atoms: TlNiCl3, CsMgCl3, CsCoCl3, CsVCl3

## Crystal structures of LiLaTi2O6 (±7 meV/atom)

A) Fm-3m, 113.7 Å³ per formula unit, energy above the lowest 67 meV/atom; a = 7.689 Å
   Li (0.500, 0.000, 0.000): no near neighbours
   La (0.000, 0.000, 0.000): 12 O at 2.72 Å
   Ti (0.250, 0.250, 0.750): 6 O at 1.92 Å
   O (0.000, 0.250, 0.750): 2 Ti at 1.92 Å, 2 La at 2.72 Å
B) Pmc2_1, 115.7 Å³ per formula unit, energy above the lowest 0 meV/atom; a = 5.417 Å, b = 5.387 Å, c = 7.928 Å
   Li (0.500, 0.460, 0.405): 5 O at 2.08–2.39 Å
   La (0.000, 0.991, 0.278): 12 O at 2.45–3.16 Å
   Ti (0.000, 0.497, 0.529): 6 O at 1.79–2.22 Å
   Ti (0.500, 0.978, 0.534): 6 O at 1.78–2.26 Å
   O (0.762, 0.779, 0.029): 2 Ti at 1.93–1.97 Å, 1 Li at 2.16 Å, 2 La at 2.62–2.67 Å
   O (0.751, 0.735, 0.470): 2 Ti at 1.92–1.95 Å, 1 Li at 2.08 Å, 2 La at 2.45–3.16 Å
   O (0.000, 0.445, 0.252): 2 Ti at 1.79–2.22 Å, 2 La at 2.46–2.95 Å
   O (0.500, 0.074, 0.256): 2 Ti at 1.78–2.26 Å, 1 Li at 2.39 Å, 2 La at 2.75 Å